Crystal structures (calculated, from a machine-learned potential, ±0.03 eV/atom)

Li4Fe2O5
Space group P2_1/c (No. 14), 44 atoms in the conventional cell
Cell: a = 7.514 Å, b = 5.420 Å, c = 12.113 Å, β = 115.44 °
Li ×4 at 0.8244 0.9416 0.4745; neighbours 3 O at 1.94–1.97 Å
Li ×4 at 0.3050 0.5564 0.4791; neighbours 4 O at 1.98–2.20 Å
Li ×4 at 0.4170 0.1086 0.3964; neighbours 4 O at 1.86–2.14 Å
Li ×4 at 0.8572 0.4341 0.3903; neighbours 4 O at 1.94–2.11 Å
Fe ×4 at 0.4406 0.6305 0.3024; neighbours 4 O at 1.85–1.94 Å
Fe ×4 at 0.9972 0.7744 0.2946; neighbours 5 O at 1.88–2.06 Å
O ×4 at 0.5826 0.7746 0.4531; neighbours 1 Fe at 1.85 Å, 4 Li at 1.93–2.14 Å
O ×4 at 0.5758 0.3153 0.3345; neighbours 2 Fe at 1.89–1.94 Å, 3 Li at 2.00–2.16 Å
O ×4 at 0.0350 0.7500 0.4577; neighbours 1 Fe at 1.88 Å, 5 Li at 1.94–2.20 Å
O ×4 at 0.1760 0.0035 0.2753; neighbours 2 Li at 1.86–1.95 Å, 2 Fe at 1.90 Å
O ×4 at 0.2033 0.5195 0.2996; neighbours 3 Fe at 1.87–2.06 Å, 1 Li at 1.98 Å
Volume 111.4 Å³ per formula unit, formation energy -1.920 eV/atom

---

Li2Fe3O6
Space group P-1 (No. 2), 11 atoms in the conventional cell
Cell: a = 5.041 Å, b = 5.043 Å, c = 5.055 Å, α = 72.79 °, β = 80.90 °, γ = 61.28 °
Li ×2 at 0.3321 0.3155 0.0064; neighbours 6 O at 2.01–2.30 Å
Fe ×2 at 0.6667 0.1634 0.4931; neighbours 6 O at 1.96–2.07 Å
Fe ×1 at 0.0000 0.5000 0.5000; neighbours 6 O at 1.84–2.10 Å
O ×2 at 0.9984 0.7428 0.7106; neighbours 3 Fe at 1.84–2.07 Å, 2 Li at 2.09–2.26 Å
O ×2 at 0.3466 0.0926 0.7303; neighbours 3 Fe at 1.96–2.10 Å, 2 Li at 2.01–2.12 Å
O ×2 at 0.6745 0.4447 0.7129; neighbours 3 Fe at 1.91–2.06 Å, 2 Li at 2.11–2.30 Å
Volume 107.6 Å³ per formula unit, formation energy -1.731 eV/atom

---

Li2Fe3O6
Space group P1 (No. 1), 22 atoms in the conventional cell
Cell: a = 5.011 Å, b = 5.040 Å, c = 10.183 Å, α = 77.44 °, β = 76.40 °, γ = 61.22 °
Li ×1 at 0.7321 0.1206 0.7429; neighbours 5 O at 1.99–2.27 Å
Li ×1 at 0.5603 0.3326 0.2432; neighbours 5 O at 1.93–2.34 Å
Li ×1 at 0.2264 0.9481 0.2447; neighbours 6 O at 1.99–2.36 Å
Li ×1 at 0.0808 0.4240 0.7454; neighbours 6 O at 2.06–2.27 Å
Fe ×1 at 0.8292 0.4809 0.4786; neighbours 6 O at 1.93–2.16 Å
Fe ×1 at 0.6790 0.9930 0.0120; neighbours 6 O at 1.95–2.08 Å
Fe ×1 at 0.4925 0.1409 0.5099; neighbours 6 O at 1.94–2.09 Å
Fe ×1 at 0.3699 0.6788 0.9718; neighbours 6 O at 1.92–2.22 Å
Fe ×1 at 0.1604 0.8075 0.5092; neighbours 6 O at 1.83–2.13 Å
Fe ×1 at 0.0165 0.3374 0.0078; neighbours 6 O at 1.83–2.09 Å
O ×1 at 0.9812 0.0023 0.1047; neighbours 3 Fe at 1.83–2.22 Å, 2 Li at 1.99–2.34 Å
O ×1 at 0.8193 0.7753 0.6071; neighbours 3 Fe at 1.83–2.16 Å, 2 Li at 2.09–2.27 Å
O ×1 at 0.8518 0.1752 0.3854; neighbours 3 Fe at 1.93–2.13 Å, 2 Li at 2.06 Å
O ×1 at 0.7533 0.3495 0.8921; neighbours 3 Fe at 1.94–2.08 Å, 2 Li at 2.06–2.15 Å
O ×1 at 0.6164 0.6448 0.1094; neighbours 2 Li at 1.93–2.20 Å, 3 Fe at 1.95–2.05 Å
O ×1 at 0.4626 0.4376 0.6129; neighbours 3 Fe at 1.94–2.09 Å, 2 Li at 1.99–2.09 Å
O ×1 at 0.4928 0.8541 0.3993; neighbours 3 Fe at 1.86–2.02 Å, 1 Li at 2.13 Å
O ×1 at 0.3991 0.0450 0.8845; neighbours 3 Fe at 1.92–2.09 Å, 2 Li at 2.06–2.27 Å
O ×1 at 0.3036 0.3053 0.1071; neighbours 3 Fe at 1.87–2.19 Å, 2 Li at 2.16 Å
O ×1 at 0.1040 0.1189 0.6049; neighbours 3 Fe at 1.90–2.07 Å, 2 Li at 2.05–2.27 Å
O ×1 at 0.2022 0.5291 0.3950; neighbours 3 Fe at 1.92–2.09 Å, 2 Li at 2.06–2.36 Å
O ×1 at 0.0443 0.6770 0.8989; neighbours 3 Fe at 1.87–2.05 Å, 1 Li at 2.15 Å
Volume 108.7 Å³ per formula unit, formation energy -1.718 eV/atom